Crystal structures of MgPb2MnWO6 (computed, ±1.7 kcal/mol)

a) P1, 150.9 Å³ per formula unit, energy above the lowest 0.0 kcal/mol
   Mg: 5 O at 2.02–2.14 Å
   Mn: 5 O at 2.03–2.25 Å
   Pb: 7 O at 2.53–2.97 Å
   W: 6 O at 1.90–1.97 Å
   O: 1 W at 1.90–1.97 Å, 0 to 1 Mg at 2.02–2.14 Å, 0 to 1 Mn at 2.03–2.25 Å, 2 to 3 Pb at 2.53–2.97 Å
b) Cm, 189.5 Å³ per formula unit, energy above the lowest 26.2 kcal/mol
   Mg: 3 O at 1.90 Å
   Mn: 6 O at 2.11–2.26 Å
   Pb: 2 to 3 O at 2.14–2.31 Å
   W: 3 O at 1.77 Å
   O: 0 to 1 Mg at 1.90 Å, 1 Mn at 2.11–2.26 Å, 0 to 2 Pb at 2.14–2.31 Å, 0 to 1 W at 1.77 Å
c) Immm, 149.0 Å³ per formula unit, energy above the lowest 35.3 kcal/mol
   Mg: 4 O at 2.03 Å
   Mn: 6 O at 2.25–2.27 Å
   Pb: 6 O at 2.64–3.00 Å, 1 Pb at 2.84 Å
   W: 6 O at 1.91–1.97 Å
   O: 1 W at 1.91–1.97 Å, 0 to 1 Mg at 2.03 Å, 1 Mn at 2.25–2.27 Å, 2 Pb at 2.64–3.00 Å

Crystal structures of MgPb2OsMoO6 (±7 meV/atom)

A) P1, 157.9 Å³ per formula unit, energy above the lowest 0 meV/atom; a = 5.503 Å, b = 6.006 Å, c = 6.037 Å, α = 85.8 °, β = 63.8 °, γ = 63.3 °
   Mg: 3 O at 1.92–1.98 Å
   Mo: 6 O at 1.90–2.06 Å
   Os: 3 O at 1.83–1.97 Å
   Pb: 6 O at 2.32–3.04 Å
   O: 1 Mo at 1.90–2.06 Å, 0 to 1 Os at 1.83–1.97 Å, 2 Pb at 2.32–3.04 Å, 0 to 1 Mg at 1.92–1.98 Å

B) R3, 172.8 Å³ per formula unit, energy above the lowest 76 meV/atom; a = 5.896 Å, c = 17.223 Å
   Mg: 3 O at 1.93 Å
   Mo: 3 O at 1.82 Å
   Os: 6 O at 1.96–2.06 Å
   Pb: 3 to 6 O at 2.33–3.08 Å
   O: 0 to 1 Mg at 1.93 Å, 1 Os at 1.96–2.06 Å, 1 to 2 Pb at 2.33–3.08 Å, 0 to 1 Mo at 1.82 Å

C) Immm, 140.6 Å³ per formula unit, energy above the lowest 198 meV/atom; a = 5.752 Å, b = 6.040 Å, c = 8.091 Å
   Mg: 4 O at 1.99 Å
   Mo: 6 O at 1.95–2.05 Å
   Os: 6 O at 2.10–2.13 Å
   Pb: 8 O at 2.60–3.07 Å, 1 Pb at 2.81 Å
   O: 0 to 1 Mg at 1.99 Å, 1 Mo at 1.95–2.05 Å, 1 Os at 2.10–2.13 Å, 2 to 4 Pb at 2.60–3.07 Å

Crystal structures of MgPb2WO6

1) Pnma, 128.7 Å³ per formula unit, energy above the lowest 0 meV/atom; a = 11.454 Å, b = 7.869 Å, c = 5.713 Å
   Mg (0.621, 0.750, 0.247): 6 O at 2.05–2.24 Å
   Pb (0.649, 0.493, 0.708): 9 O at 2.37–3.04 Å
   W (0.888, 0.750, 0.743): 6 O at 1.80–2.17 Å
   O (0.249, 0.750, 0.957): 1 W at 1.96 Å, 1 Mg at 2.24 Å, 4 Pb at 2.51–2.94 Å
   O (0.265, 0.750, 0.468): 1 Mg at 2.06 Å, 1 W at 2.17 Å, 4 Pb at 2.37–3.04 Å
   O (0.490, 0.750, 0.996): 1 W at 1.80 Å, 1 Mg at 2.08 Å, 2 Pb at 3.01 Å
   O (0.497, 0.750, 0.516): 1 W at 1.86 Å, 1 Mg at 2.09 Å, 4 Pb at 2.85–2.89 Å
   O (0.865, 0.509, 0.775): 1 W at 1.92 Å, 1 Mg at 2.05 Å, 2 Pb at 2.48–2.50 Å

2) Fm-3m, 124.3 Å³ per formula unit, energy above the lowest 25 meV/atom; a = 7.922 Å
   Mg (0.000, 0.000, 0.500): 6 O at 2.05 Å
   Pb (0.750, 0.250, 0.250): 12 O at 2.80 Å
   W (0.500, 0.500, 0.000): 6 O at 1.91 Å
   O (0.000, 0.258, 0.500): 1 W at 1.91 Å, 1 Mg at 2.05 Å, 4 Pb at 2.80 Å

Crystal structures of MgPb3 (±3 kJ/mol)

1) I4/mmm, 110.8 Å³ per formula unit, relative energy 0.3 kJ/mol; a = 4.767 Å, c = 9.749 Å
   Mg (0.000, 0.000, 0.000): 12 Pb at 3.37–3.41 Å
   Pb (0.000, 0.000, 0.500): 4 Mg at 3.37 Å, 8 Pb at 3.41 Å
   Pb (0.500, 0.000, 0.750): 8 Pb at 3.37–3.41 Å, 4 Mg at 3.41 Å
2) P-6m2, 110.5 Å³ per formula unit, relative energy 0.0 kJ/mol; a = 3.456 Å, c = 10.682 Å
   Mg (0.000, 0.000, 0.000): 6 Pb at 3.18 Å, 6 Mg at 3.46 Å
   Pb (0.333, 0.667, 0.232): 3 Mg at 3.18 Å, 9 Pb at 3.46–3.49 Å
   Pb (0.000, 0.000, 0.500): 12 Pb at 3.46–3.49 Å
3) P6_3/mmc, 110.7 Å³ per formula unit, relative energy 2.5 kJ/mol; a = 6.762 Å, c = 5.589 Å
   Mg (0.333, 0.667, 0.750): 12 Pb at 3.38 Å
   Pb (0.339, 0.169, 0.750): 8 Pb at 3.33–3.44 Å, 4 Mg at 3.38 Å